## Crystal structures (calculated, machine-learned potential, ±0.05 eV/atom)

Cr2MoP3
Space group Pm (No. 6), 24 atoms in the conventional cell
Cell: a = 5.473 Å, b = 3.130 Å, c = 18.227 Å, β = 90.03 °
Cr ×1 at 0.9924 0.5000 0.3967; neighbours 6 P at 2.35–2.48 Å, 4 Cr at 2.80–3.13 Å, 2 Mo at 2.82 Å
Cr ×1 at 0.9926 0.5000 0.0653; neighbours 6 P at 2.35–2.49 Å, 4 Cr at 2.79–3.13 Å, 2 Mo at 2.82 Å
Cr ×1 at 0.5099 0.0000 0.8988; neighbours 6 P at 2.33–2.44 Å, 4 Cr at 2.82–3.13 Å, 2 Mo at 2.82 Å
Cr ×1 at 0.5089 0.0000 0.5609; neighbours 6 P at 2.37–2.41 Å, 2 Mo at 2.78 Å, 4 Cr at 2.83–3.13 Å
Cr ×1 at 0.5088 0.0000 0.2302; neighbours 6 P at 2.37–2.44 Å, 2 Mo at 2.78 Å, 4 Cr at 2.82–3.13 Å
Cr ×1 at 0.0116 0.0000 0.9387; neighbours 6 P at 2.29–2.40 Å, 6 Cr at 2.79–3.13 Å
Cr ×1 at 0.0097 0.0000 0.6013; neighbours 6 P at 2.33–2.42 Å, 2 Mo at 2.82 Å, 4 Cr at 2.83–3.13 Å
Cr ×1 at 0.0114 0.0000 0.2696; neighbours 6 P at 2.29–2.40 Å, 6 Cr at 2.80–3.13 Å
Mo ×1 at 0.4930 0.5000 0.7699; neighbours 6 P at 2.42–2.57 Å, 2 Cr at 2.82 Å, 4 Mo at 2.83–3.13 Å
Mo ×1 at 0.4912 0.5000 0.4352; neighbours 6 P at 2.40–2.50 Å, 4 Cr at 2.78–2.83 Å, 2 Mo at 3.13 Å
Mo ×1 at 0.4916 0.5000 0.1043; neighbours 6 P at 2.39–2.51 Å, 4 Cr at 2.78–2.83 Å, 2 Mo at 3.13 Å
Mo ×1 at 0.9924 0.5000 0.7301; neighbours 6 P at 2.42–2.57 Å, 2 Cr at 2.82 Å, 4 Mo at 2.83–3.13 Å
P ×1 at 0.3091 0.5000 0.9781; neighbours 5 Cr at 2.35–2.40 Å, 1 Mo at 2.51 Å
P ×1 at 0.3143 0.5000 0.6395; neighbours 4 Cr at 2.37–2.39 Å, 2 Mo at 2.42–2.57 Å
P ×1 at 0.3085 0.5000 0.3092; neighbours 5 Cr at 2.35–2.39 Å, 1 Mo at 2.50 Å
P ×1 at 0.8146 0.5000 0.8607; neighbours 4 Cr at 2.37–2.39 Å, 2 Mo at 2.42–2.57 Å
P ×1 at 0.8187 0.5000 0.5225; neighbours 5 Cr at 2.37–2.48 Å, 1 Mo at 2.40 Å
P ×1 at 0.8186 0.5000 0.1916; neighbours 5 Cr at 2.36–2.49 Å, 1 Mo at 2.39 Å
P ×1 at 0.6806 0.0000 0.6822; neighbours 2 Cr at 2.33–2.40 Å, 4 Mo at 2.46 Å
P ×1 at 0.6955 0.0000 0.3517; neighbours 4 Cr at 2.29–2.44 Å, 2 Mo at 2.45 Å
P ×1 at 0.6957 0.0000 0.0207; neighbours 4 Cr at 2.29–2.44 Å, 2 Mo at 2.45 Å
P ×1 at 0.1812 0.0000 0.8175; neighbours 2 Cr at 2.33–2.40 Å, 4 Mo at 2.46 Å
P ×1 at 0.1746 0.0000 0.4784; neighbours 4 Cr at 2.37–2.42 Å, 2 Mo at 2.46 Å
P ×1 at 0.1751 0.0000 0.1472; neighbours 4 Cr at 2.37–2.40 Å, 2 Mo at 2.46 Å
Volume 78.1 Å³ per formula unit, formation energy -0.566 eV/atom

MoO3
Space group Pc (No. 7), 16 atoms in the conventional cell
Cell: a = 7.491 Å, b = 5.196 Å, c = 5.396 Å, β = 90.91 °
Mo ×2 at 0.9805 0.2504 0.0416; neighbours 6 O at 1.75–2.15 Å
Mo ×2 at 0.4809 0.7688 0.5351; neighbours 6 O at 1.74–2.15 Å
O ×2 at 0.4658 0.4609 0.2682; neighbours 2 Mo at 1.74–2.15 Å
O ×2 at 0.5483 0.9558 0.2028; neighbours 2 Mo at 1.76–2.11 Å
O ×2 at 0.0493 0.5424 0.7799; neighbours 2 Mo at 1.75–2.14 Å
O ×2 at 0.9642 0.0436 0.6972; neighbours 2 Mo at 1.75–2.15 Å
O ×2 at 0.2551 0.8338 0.4744; neighbours 2 Mo at 1.75–2.14 Å
O ×2 at 0.7560 0.3351 0.0006; neighbours 2 Mo at 1.75–2.14 Å
Volume 52.5 Å³ per formula unit, formation energy -1.936 eV/atom

Li7Co3Mn2O12
Space group P1 (No. 1), 24 atoms in the conventional cell
Cell: a = 4.866 Å, b = 5.701 Å, c = 7.505 Å, α = 78.05 °, β = 77.42 °, γ = 73.28 °
Li ×1 at 0.0023 0.5011 0.0042; neighbours 6 O at 2.05–2.13 Å
Li ×1 at 0.9948 0.8250 0.6501; neighbours 6 O at 1.97–2.23 Å
Li ×1 at 0.4830 0.3394 0.1801; neighbours 6 O at 1.97–2.20 Å
Li ×1 at 0.5021 0.6633 0.8239; neighbours 6 O at 1.94–2.16 Å
Li ×1 at 0.0033 0.1763 0.3431; neighbours 6 O at 2.01–2.21 Å
Li ×1 at 0.5064 0.9980 0.4991; neighbours 6 O at 2.00–2.12 Å
Li ×1 at 0.9990 0.6593 0.3421; neighbours 6 O at 1.96–2.10 Å
Mn ×1 at 0.9995 0.9999 0.0006; neighbours 6 O at 1.87–1.91 Å
Mn ×1 at 0.5000 0.8261 0.1746; neighbours 6 O at 1.83–1.99 Å
Co ×1 at 0.0011 0.3356 0.6634; neighbours 6 O at 1.89–1.95 Å
Co ×1 at 0.5008 0.1673 0.8319; neighbours 6 O at 1.89–1.95 Å
Co ×1 at 0.5007 0.5004 0.4990; neighbours 6 O at 1.91–1.93 Å
O ×1 at 0.2521 0.6949 0.0781; neighbours 2 Mn at 1.88–1.91 Å, 4 Li at 2.04–2.10 Å
O ×1 at 0.2408 0.0193 0.7624; neighbours 1 Mn at 1.91 Å, 2 Co at 1.92–1.94 Å, 3 Li at 2.08–2.23 Å
O ×1 at 0.7231 0.5186 0.2522; neighbours 1 Mn at 1.83 Å, 1 Co at 1.93 Å, 4 Li at 1.97–2.11 Å
O ×1 at 0.7475 0.8517 0.9272; neighbours 2 Mn at 1.90–1.98 Å, 1 Co at 1.95 Å, 3 Li at 2.07–2.17 Å
O ×1 at 0.2516 0.3383 0.4332; neighbours 2 Co at 1.89–1.91 Å, 4 Li at 1.97–2.01 Å
O ×1 at 0.7396 0.1876 0.5961; neighbours 3 Co at 1.90–1.92 Å, 3 Li at 2.05–2.09 Å
O ×1 at 0.7602 0.3113 0.9067; neighbours 1 Mn at 1.91 Å, 2 Co at 1.92–1.95 Å, 3 Li at 2.09–2.20 Å
O ×1 at 0.7502 0.6435 0.5849; neighbours 2 Co at 1.89–1.92 Å, 4 Li at 1.94–2.08 Å
O ×1 at 0.2531 0.1491 0.0739; neighbours 2 Mn at 1.91–1.99 Å, 1 Co at 1.95 Å, 3 Li at 2.06–2.13 Å
O ×1 at 0.2624 0.4751 0.7390; neighbours 3 Co at 1.89–1.92 Å, 3 Li at 2.06–2.12 Å
O ×1 at 0.7488 0.9957 0.2289; neighbours 2 Mn at 1.87–1.90 Å, 4 Li at 2.02–2.21 Å
O ×1 at 0.2776 0.8230 0.4052; neighbours 1 Mn at 1.83 Å, 1 Co at 1.92 Å, 4 Li at 2.00–2.10 Å
Volume 192.3 Å³ per formula unit, formation energy -1.961 eV/atom

---

## Crystal structures (±1.2 kcal/mol per atom)

KMgScMo2O8
Space group P1 (No. 1), 13 atoms in the conventional cell
Cell: a = 5.508 Å, b = 5.578 Å, c = 9.139 Å, α = 107.50 °, β = 91.79 °, γ = 114.50 °
K ×1 at 0.9427 0.8025 0.6032; neighbours 6 O at 2.41–3.19 Å
Mg ×1 at 0.0601 0.2507 0.3419; neighbours 4 O at 1.91–2.03 Å
Sc ×1 at 0.9936 0.0251 0.0089; neighbours 6 O at 1.96–2.24 Å
Mo ×1 at 0.3012 0.5175 0.7813; neighbours 4 O at 1.75–1.80 Å
Mo ×1 at 0.6852 0.4741 0.1714; neighbours 4 O at 1.86–1.94 Å
O ×1 at 0.3083 0.3111 0.1909; neighbours 1 Mo at 1.93 Å, 1 Mg at 1.98 Å, 1 Sc at 2.06 Å
O ×1 at 0.8527 0.8632 0.1832; neighbours 1 Mo at 1.94 Å, 1 Mg at 2.01 Å, 1 Sc at 2.08 Å
O ×1 at 0.7883 0.2426 0.0211; neighbours 1 Mo at 1.86 Å, 1 Sc at 1.96 Å
O ×1 at 0.2193 0.2466 0.8585; neighbours 1 Mo at 1.76 Å, 1 Sc at 2.19 Å, 1 K at 2.66 Å
O ×1 at 0.1754 0.3573 0.5745; neighbours 1 Mo at 1.80 Å, 1 Mg at 2.03 Å, 2 K at 2.92–3.19 Å
O ×1 at 0.8601 0.4619 0.3476; neighbours 1 Mo at 1.88 Å, 1 Mg at 1.91 Å, 1 K at 2.41 Å
O ×1 at 0.1569 0.7389 0.8693; neighbours 1 Mo at 1.75 Å, 1 Sc at 2.24 Å, 1 K at 2.85 Å
O ×1 at 0.6562 0.7085 0.8160; neighbours 1 Mo at 1.76 Å, 1 Sc at 2.21 Å, 1 K at 2.58 Å
Volume 239.7 Å³ per formula unit, formation energy -699 kcal/mol

Fe3SnSb
Space group P3m1 (No. 156), 5 atoms in the conventional cell
Cell: a = 4.207 Å, c = 5.314 Å
Fe ×1 at 0.3333 0.6667 0.6621; neighbours 3 Sb at 2.58 Å, 6 Fe at 2.58–2.97 Å, 2 Sn at 2.58–2.73 Å
Fe ×1 at 0.0000 0.0000 0.3400; neighbours 6 Fe at 2.57–2.97 Å, 2 Sb at 2.57–2.74 Å, 3 Sn at 2.58 Å
Fe ×1 at 0.6667 0.3333 0.4975; neighbours 6 Fe at 2.57 Å, 3 Sn at 2.97 Å, 3 Sb at 2.99 Å
Sn ×1 at 0.3333 0.6667 0.1758; neighbours 8 Fe at 2.58–2.97 Å, 3 Sb at 3.06 Å
Sb ×1 at 0.0000 0.0000 0.8245; neighbours 8 Fe at 2.57–2.99 Å, 3 Sn at 3.06 Å
Volume 81.4 Å³ per formula unit, formation energy 18 kcal/mol

BaLaSb2Se6
Space group P2_1/c (No. 14), 40 atoms in the conventional cell
Cell: a = 4.392 Å, b = 15.235 Å, c = 16.681 Å, β = 92.57 °
Ba ×4 at 0.2672 0.2906 0.1727; neighbours 9 Se at 3.24–3.83 Å
La ×4 at 0.2980 0.1264 0.4067; neighbours 9 Se at 3.04–3.31 Å
Sb ×4 at 0.7012 0.3687 0.4727; neighbours 4 Se at 2.60–3.09 Å
Sb ×4 at 0.7308 0.0272 0.1951; neighbours 3 Se at 2.61–2.69 Å
Se ×4 at 0.8283 0.9863 0.4413; neighbours 1 Se at 2.45 Å, 3 La at 3.04–3.19 Å, 1 Ba at 3.55 Å
Se ×4 at 0.2563 0.3264 0.3716; neighbours 2 Sb at 2.60–3.09 Å, 1 La at 3.11 Å, 1 Ba at 3.36 Å
Se ×4 at 0.7734 0.2077 0.5224; neighbours 1 Sb at 2.60 Å, 2 La at 3.04–3.31 Å, 2 Ba at 3.24–3.42 Å
Se ×4 at 0.6934 0.5897 0.4109; neighbours 2 Sb at 2.69–2.73 Å, 1 Ba at 3.37 Å
Se ×4 at 0.7830 0.1734 0.2784; neighbours 1 Sb at 2.63 Å, 2 La at 3.13–3.17 Å, 2 Ba at 3.33 Å
Se ×4 at 0.3329 0.9671 0.2933; neighbours 1 Sb at 2.61 Å, 1 La at 3.09 Å, 2 Ba at 3.25–3.83 Å
Volume 278.7 Å³ per formula unit, formation energy -292 kcal/mol

Y10BSi6
Space group P-31m (No. 162), 17 atoms in the conventional cell
Cell: a = 8.454 Å, c = 6.372 Å
Y ×2 at 0.3333 0.6667 0.5000; neighbours 6 Si at 3.04 Å, 8 Y at 3.19–3.60 Å
Y ×2 at 0.6667 0.3333 0.0000; neighbours 6 Si at 3.05 Å, 8 Y at 3.19–3.67 Å
Y ×6 at 0.0000 0.7574 0.2617; neighbours 1 B at 2.55 Å, 5 Si at 2.93–3.52 Å, 10 Y at 3.55–3.92 Å
Si ×6 at 0.0000 0.3969 0.2511; neighbours 9 Y at 2.93–3.52 Å
B ×1 at 0.0000 0.0000 0.5000; neighbours 6 Y at 2.55 Å
Volume 394.3 Å³ per formula unit, formation energy -286 kcal/mol